## Crystal structures of CaPrSb2O6 (computed, machine-learned potential, ±6 kJ/mol)

a) P1, 141.8 Å³ per formula unit, relative energy 66.4 kJ/mol; a = 3.472 Å, b = 6.413 Å, c = 6.525 Å, α = 93.0 °, β = 90.5 °, γ = 102.3 °
   Ca: 7 O at 2.29–2.78 Å
   Pr: 8 O at 2.35–2.62 Å
   Sb: 4 to 5 O at 1.95–2.29 Å
   O: 1 to 2 Sb at 1.95–2.29 Å, 0 to 2 Pr at 2.35–2.62 Å, 0 to 2 Ca at 2.29–2.78 Å

b) P1, 148.7 Å³ per formula unit, relative energy 55.6 kJ/mol; a = 5.347 Å, b = 5.719 Å, c = 5.864 Å, α = 112.2 °, β = 114.2 °, γ = 90.4 °
   Ca: 6 O at 2.29–2.51 Å
   Pr: 6 O at 2.26–2.49 Å
   Sb: 5 O at 1.91–2.43 Å
   O: 1 to 2 Sb at 1.91–2.43 Å, 1 Ca at 2.29–2.51 Å, 1 Pr at 2.26–2.49 Å

c) P1, 148.5 Å³ per formula unit, relative energy 0.0 kJ/mol; a = 5.778 Å, b = 6.523 Å, c = 7.996 Å, α = 97.9 °, β = 94.7 °, γ = 92.7 °
   Ca: 5 to 6 O at 2.24–2.57 Å
   Pr: 6 to 7 O at 2.17–2.94 Å
   Sb: 3 to 6 O at 1.91–2.11 Å
   O: 1 to 2 Sb at 1.91–2.11 Å, 0 to 2 Ca at 2.24–2.57 Å, 1 to 2 Pr at 2.17–2.94 Å

* * *

## Crystal structures of CaPt2 (±1.9 kJ/mol)

a) Fd-3m, 55.0 Å³ per formula unit, relative energy 0.0 kJ/mol
   Ca: 12 Pt at 3.15 Å, 4 Ca at 3.29 Å
   Pt: 6 Pt at 2.69 Å, 6 Ca at 3.15 Å

b) P6_3/mmc, 55.3 Å³ per formula unit, relative energy 18.0 kJ/mol
   Ca: 12 Pt at 3.15–3.19 Å, 4 Ca at 3.28–3.31 Å
   Pt: 6 Pt at 2.71 Å, 6 Ca at 3.15 Å
   Pt: 6 Pt at 2.65–2.71 Å, 6 Ca at 3.15–3.19 Å

* * *

## Crystal structures of CaPtP

A) Pmc2_1, 58.3 Å³ per formula unit, relative energy 0.0 kJ/mol; a = 4.316 Å, b = 8.307 Å, c = 6.503 Å
   Ca (0.000, 0.371, 0.864): 6 P at 2.97–3.12 Å, 6 Pt at 3.24–3.39 Å, 7 Ca at 3.68–4.39 Å
   Ca (0.000, 0.915, 0.932): 4 P at 2.98 Å, 6 Pt at 3.00–3.20 Å, 7 Ca at 3.55–4.39 Å
   P (0.500, 0.430, 0.169): 3 Pt at 2.27 Å, 4 Ca at 2.97–3.00 Å
   P (0.500, 0.116, 0.748): 3 Pt at 2.43 Å, 6 Ca at 2.98–3.12 Å
   Pt (0.500, 0.159, 0.118): 3 P at 2.27–2.44 Å, 1 Pt at 2.84 Å, 6 Ca at 3.03–3.24 Å
   Pt (0.500, 0.331, 0.495): 3 P at 2.27–2.43 Å, 1 Pt at 2.84 Å, 6 Ca at 3.00–3.39 Å
B) P-6m2, 58.9 Å³ per formula unit, relative energy 11.8 kJ/mol; a = 4.031 Å, c = 4.189 Å
   Ca (0.667, 0.333, 0.500): 6 P at 3.13 Å, 6 Pt at 3.13 Å, 8 Ca at 4.03–4.19 Å
   P (0.333, 0.667, 0.000): 3 Pt at 2.33 Å, 6 Ca at 3.13 Å
   Pt (0.000, 0.000, 0.000): 3 P at 2.33 Å, 6 Ca at 3.13 Å

* * *

## Crystal structures of CaRe2O10 (±2 kcal/mol)

a) C2/c, 215.7 Å³ per formula unit, energy above the lowest 0.0 kcal/mol; a = 18.967 Å, b = 7.306 Å, c = 14.365 Å, β = 119.9 °
   Ca: 7 O at 2.31–2.70 Å
   Re: 4 O at 1.70–1.78 Å
   O: 0 to 1 Re at 1.70–1.78 Å, 0 to 2 Ca at 2.31–2.70 Å, 0 to 1 O at 1.21 Å

b) Cc, 207.5 Å³ per formula unit, energy above the lowest 58.9 kcal/mol; a = 18.814 Å, b = 6.807 Å, c = 14.009 Å, β = 112.3 °
   Ca: 8 O at 2.32–2.69 Å
   Re: 4 O at 1.71–1.78 Å
   O: 0 to 1 Re at 1.71–1.78 Å, 0 to 2 Ca at 2.32–2.69 Å

* * *

## Crystal structures of CaRhN2 (±0.6 kcal/mol)

1) R-3m, 45.2 Å³ per formula unit, energy above the lowest 0.0 kcal/mol
   Ca: 6 N at 2.39 Å
   Rh: 6 N at 2.12 Å
   N: 3 Rh at 2.12 Å, 3 Ca at 2.39 Å
2) Pbca, 52.2 Å³ per formula unit, energy above the lowest 18.7 kcal/mol
   Ca: 6 N at 2.44–2.52 Å
   Ca: 6 N at 2.42–2.54 Å
   Rh: 4 N at 1.96–1.99 Å
   Rh: 4 N at 1.94–2.02 Å
   N: 2 Rh at 1.96 Å, 3 Ca at 2.44–2.54 Å
   N: 2 Rh at 1.94–2.02 Å, 3 Ca at 2.43–2.50 Å
   N: 2 Rh at 1.95–1.99 Å, 3 Ca at 2.45–2.52 Å
   N: 2 Rh at 1.97 Å, 3 Ca at 2.42–2.54 Å

* * *

## Crystal structures of CaRuN2 (±7 meV/atom)

A) R-3m, 45.2 Å³ per formula unit, relative energy 0 meV/atom
   Ca: 6 N at 2.39 Å
   Ru: 6 N at 2.12 Å
   N: 3 Ru at 2.12 Å, 3 Ca at 2.39 Å

B) P2_1/c, 50.6 Å³ per formula unit, relative energy 106 meV/atom
   Ca: 6 N at 2.30–2.67 Å
   Ru: 4 to 5 N at 1.90–2.50 Å, 0 to 1 Ru at 2.70 Å
   N: 2 to 3 Ru at 1.90–2.50 Å, 3 Ca at 2.30–2.67 Å